## Relaxed crystal structures (computed, ±0.05 eV per atom)

CuH14C4N4O8
Space group P2_1/c (No. 14), 62 atoms in the conventional cell
Cell: a = 8.379 Å, b = 7.533 Å, c = 8.979 Å, β = 98.12 °
Cu ×2 at 0.5000 0.0000 0.0000
H ×4 at 0.2652 0.9462 0.6099
H ×4 at 0.0013 0.9603 0.6786
H ×4 at 0.3334 0.4047 0.0034
H ×4 at 0.1432 0.0934 0.9356
H ×4 at 0.2795 0.8016 0.3833
H ×4 at 0.1724 0.9424 0.0518
H ×4 at 0.3495 0.2565 0.2171
C ×4 at 0.9273 0.4282 0.2050
C ×4 at 0.4694 0.2849 0.7710
N ×4 at 0.7653 0.5217 0.9835
N ×4 at 0.2050 0.9060 0.3931
O ×4 at 0.7715 0.5296 0.5006
O ×4 at 0.0391 0.6658 0.6809
O ×4 at 0.5196 0.2664 0.4026
O ×4 at 0.5514 0.1141 0.1999
Volume 280.6 Å³ per formula unit, formation energy −19.18 eV per formula unit

CuH8C2N4O6
Space group C2/c (No. 15), 168 atoms in the conventional cell
Cell: a = 14.303 Å, b = 7.878 Å, c = 16.868 Å, β = 110.75 °
Cu ×8 at 0.1534 0.6464 0.3945
H ×8 at 0.0653 0.0927 0.4021
H ×8 at 0.6634 0.9379 0.2858
H ×8 at 0.6609 0.1444 0.9916
H ×8 at 0.7337 0.4217 0.9912
H ×8 at 0.7331 0.2173 0.1706
H ×8 at 0.8592 0.1087 0.1440
H ×8 at 0.0884 0.5831 0.2332
H ×8 at 0.8094 0.1843 0.2618
C ×8 at 0.0286 0.6904 0.0797
C ×8 at 0.0518 0.7494 0.4986
N ×8 at 0.9517 0.1898 0.4289
N ×8 at 0.6451 0.2428 0.5005
N ×8 at 0.7990 0.2003 0.4241
N ×8 at 0.8569 0.1588 0.3815
O ×8 at 0.8026 0.2331 0.2070
O ×8 at 0.9952 0.6413 0.1373
O ×8 at 0.7983 0.4070 0.0372
O ×8 at 0.1241 0.0393 0.3969
O ×8 at 0.6461 0.0598 0.2846
O ×8 at 0.6163 0.1903 0.0843
Volume 222.2 Å³ per formula unit, formation energy −14.21 eV per formula unit

CuH14C4N4O8
Space group P2_1 (No. 4), 62 atoms in the conventional cell
Cell: a = 6.845 Å, b = 10.057 Å, c = 9.200 Å, β = 101.56 °
Cu ×2 at 0.2628 0.5260 0.2823
H ×2 at 0.8295 0.6848 0.0937
H ×2 at 0.9685 0.0773 0.0781
H ×2 at 0.3023 0.7966 0.0075
H ×2 at 0.2136 0.2137 0.4136
H ×2 at 0.5131 0.6052 0.8079
H ×2 at 0.0059 0.4029 0.7245
H ×2 at 0.6828 0.2904 0.4112
H ×2 at 0.6752 0.5725 0.4005
H ×2 at 0.9251 0.4324 0.2234
H ×2 at 0.5594 0.5694 0.1752
H ×2 at 0.4874 0.7140 0.2397
H ×2 at 0.9781 0.4685 0.3892
H ×2 at 0.9145 0.7133 0.8448
H ×2 at 0.4371 0.4147 0.6622
C ×2 at 0.3696 0.6926 0.6325
C ×2 at 0.1136 0.2861 0.8829
C ×2 at 0.6634 0.4030 0.9876
C ×2 at 0.1663 0.1104 0.4044
N ×2 at 0.9887 0.1391 0.1670
N ×2 at 0.5626 0.4532 0.8600
N ×2 at 0.0595 0.0592 0.2899
N ×2 at 0.5094 0.3636 0.7532
O ×2 at 0.9627 0.9314 0.6898
O ×2 at 0.5057 0.1099 0.7494
O ×2 at 0.7204 0.4744 0.1002
O ×2 at 0.1078 0.3667 0.9808
O ×2 at 0.7806 0.5312 0.4755
O ×2 at 0.4775 0.6991 0.7666
O ×2 at 0.6690 0.0912 0.4406
O ×2 at 0.9477 0.8067 0.2597
Volume 310.2 Å³ per formula unit, formation energy −17.10 eV per formula unit

CuH9C4N3O6
Space group Pna2_1 (No. 33), 92 atoms in the conventional cell
Cell: a = 8.396 Å, b = 9.007 Å, c = 11.229 Å
Cu ×4 at 0.9893 0.5008 0.4986
H ×4 at 0.6747 0.3309 0.4570
H ×4 at 0.0271 0.4284 0.7461
H ×4 at 0.1132 0.8146 0.5162
H ×4 at 0.0828 0.2032 0.8048
H ×4 at 0.9485 0.2074 0.6847
H ×4 at 0.1832 0.9806 0.8684
H ×4 at 0.0807 0.8152 0.8312
H ×4 at 0.8280 0.9916 0.6260
H ×4 at 0.9128 0.8190 0.6677
C ×4 at 0.7425 0.2766 0.5287
C ×4 at 0.0129 0.5485 0.7476
C ×4 at 0.1966 0.7554 0.4578
C ×4 at 0.0049 0.0018 0.7477
N ×4 at 0.0134 0.1485 0.7447
N ×4 at 0.0988 0.9257 0.8210
N ×4 at 0.9018 0.9303 0.6779
O ×4 at 0.8572 0.3490 0.5743
O ×4 at 0.7044 0.1495 0.5603
O ×4 at 0.9945 0.6156 0.6502
O ×4 at 0.0166 0.6140 0.8465
O ×4 at 0.1640 0.6213 0.4325
O ×4 at 0.3169 0.8213 0.4206
Volume 212.3 Å³ per formula unit, formation energy −15.95 eV per formula unit